# Relaxed crystal structures (computed, machine-learned potential, ±0.05 eV per atom)

Na3BS3
Space group C2/c (No. 15), 28 atoms in the conventional cell
Cell: a = 11.683 Å, b = 6.586 Å, c = 8.285 Å, β = 117.76 °
Na ×8; neighbours 6 S at 2.78–2.99 Å
Na ×4; neighbours 6 S at 2.77–3.19 Å
B ×4; neighbours 3 S at 1.83–1.85 Å
S ×8; neighbours 1 B at 1.83 Å, 6 Na at 2.77–3.19 Å
S ×4; neighbours 1 B at 1.85 Å, 6 Na at 2.77–2.99 Å
Volume 141.0 Å³ per formula unit, formation energy -8.00 eV per formula unit

YTi
Space group Pm-3m (No. 221), 2 atoms in the conventional cell
Cell: a = 3.662 Å
Y ×1; neighbours 8 Ti at 3.17 Å, 6 Y at 3.66 Å
Ti ×1; neighbours 8 Y at 3.17 Å, 6 Ti at 3.66 Å
Volume 49.1 Å³ per formula unit, formation energy 0.73 eV per formula unit

Mn5Sb4
Space group P-6m2 (No. 187), 9 atoms in the conventional cell
Cell: a = 4.280 Å, c = 11.133 Å
Mn ×2; neighbours 5 Mn at 2.76–2.83 Å, 6 Sb at 2.82 Å
Mn ×2; neighbours 2 Mn at 2.78–2.80 Å, 6 Sb at 2.84 Å
Mn ×1; neighbours 5 Sb at 2.47–2.73 Å, 6 Mn at 2.83 Å
Sb ×2; neighbours 7 Mn at 2.73–2.86 Å
Sb ×1; neighbours 9 Mn at 2.47–2.83 Å
Sb ×1; neighbours 6 Mn at 2.84 Å
Volume 176.6 Å³ per formula unit, formation energy -0.97 eV per formula unit

CaBi2O4
Space group P1 (No. 1), 42 atoms in the conventional cell
Cell: a = 6.793 Å, b = 7.031 Å, c = 17.635 Å, α = 87.47 °, β = 88.74 °, γ = 61.54 °
Ca ×1; neighbours 5 O at 2.19–2.68 Å
Ca ×1; neighbours 5 O at 2.36–2.48 Å
Ca ×1; neighbours 6 O at 2.31–2.53 Å
Ca ×1; neighbours 6 O at 2.31–2.83 Å
Ca ×1; neighbours 6 O at 2.31–2.46 Å
Ca ×1; neighbours 6 O at 2.31–2.73 Å
Bi ×1; neighbours 4 O at 2.03–2.34 Å
Bi ×1; neighbours 5 O at 2.07–2.86 Å
Bi ×1; neighbours 5 O at 2.06–2.82 Å
Bi ×1; neighbours 5 O at 2.06–2.89 Å
Bi ×1; neighbours 5 O at 2.10–2.72 Å
Bi ×1; neighbours 6 O at 2.12–2.83 Å
Bi ×1; neighbours 4 O at 2.08–2.45 Å
Bi ×1; neighbours 5 O at 2.06–2.81 Å
Bi ×1; neighbours 5 O at 2.07–2.88 Å
Bi ×1; neighbours 4 O at 2.04–2.28 Å
Bi ×1; neighbours 4 O at 2.06–2.48 Å
Bi ×1; neighbours 4 O at 2.08–2.73 Å
O ×1; neighbours 2 Bi at 2.07–2.89 Å, 2 Ca at 2.35–2.38 Å
O ×1; neighbours 3 Bi at 2.08–2.77 Å, 1 Ca at 2.48 Å
O ×1; neighbours 2 Bi at 2.03–2.64 Å, 2 Ca at 2.37–2.41 Å
O ×1; neighbours 2 Bi at 2.10–2.34 Å, 2 Ca at 2.34–2.46 Å
O ×1; neighbours 2 Bi at 2.10–2.88 Å, 2 Ca at 2.35–2.39 Å
O ×1; neighbours 2 Bi at 2.09–2.28 Å, 1 Ca at 2.47 Å
O ×1; neighbours 3 Bi at 2.10–2.70 Å, 1 Ca at 2.45 Å
O ×1; neighbours 2 Bi at 2.14–2.18 Å, 2 Ca at 2.44–2.53 Å
O ×1; neighbours 2 Bi at 2.08–2.17 Å, 1 Ca at 2.68 Å
O ×1; neighbours 2 Bi at 2.07–2.82 Å, 2 Ca at 2.34–2.36 Å
O ×1; neighbours 2 Bi at 2.12–2.31 Å, 2 Ca at 2.37–2.41 Å
O ×1; neighbours 3 Bi at 2.06–2.86 Å, 1 Ca at 2.31 Å
O ×1; neighbours 3 Bi at 2.04–2.78 Å, 1 Ca at 2.37 Å
O ×1; neighbours 2 Bi at 2.14–2.40 Å, 2 Ca at 2.35–2.83 Å
O ×1; neighbours 2 Bi at 2.06–2.83 Å, 2 Ca at 2.31–2.42 Å
O ×1; neighbours 2 Bi at 2.08–2.28 Å, 1 Ca at 2.19 Å
O ×1; neighbours 3 Bi at 2.08–2.43 Å
O ×1; neighbours 2 Bi at 2.12–2.45 Å, 2 Ca at 2.37–2.73 Å
O ×1; neighbours 2 Bi at 2.06–2.74 Å, 2 Ca at 2.31–2.49 Å
O ×1; neighbours 3 Bi at 2.12–2.72 Å, 1 Ca at 2.39 Å
O ×1; neighbours 3 Bi at 2.16–2.81 Å, 1 Ca at 2.37 Å
O ×1; neighbours 3 Bi at 2.06–2.73 Å, 1 Ca at 2.31 Å
O ×1; neighbours 2 Bi at 2.06–2.22 Å, 1 Ca at 2.40 Å
O ×1; neighbours 2 Bi at 2.16–2.26 Å, 1 Ca at 2.43 Å
Volume 123.3 Å³ per formula unit, formation energy -12.02 eV per formula unit

NdAsSe
Space group Pnma (No. 62), 12 atoms in the conventional cell
Cell: a = 17.591 Å, b = 3.953 Å, c = 4.032 Å
Nd ×4; neighbours 5 Se at 2.93–3.05 Å, 4 As at 3.10–3.22 Å
As ×4; neighbours 2 As at 2.57 Å, 4 Nd at 3.10–3.22 Å
Se ×4; neighbours 5 Nd at 2.93–3.05 Å
Volume 70.1 Å³ per formula unit, formation energy -5.14 eV per formula unit

K2HgAuBr6
Space group C2/m (No. 12), 20 atoms in the conventional cell
Cell: a = 11.605 Å, b = 7.281 Å, c = 8.380 Å, β = 116.19 °
K ×4; neighbours 9 Br at 3.30–3.94 Å
Hg ×2; neighbours 6 Br at 2.45–3.15 Å
Au ×2; neighbours 4 Br at 2.55 Å
Br ×4; neighbours 1 Hg at 2.45 Å, 3 K at 3.30–3.94 Å
Br ×8; neighbours 1 Au at 2.55 Å, 1 Hg at 3.15 Å, 3 K at 3.33–3.50 Å
Volume 317.6 Å³ per formula unit, formation energy -9.63 eV per formula unit